Mixtures of solids and their lowest-energy products at 0 K (computed, from a machine-learned potential)

2 TaI5 + 5 Eu -> 2 Ta + 5 EuI2
Formation energies (kcal/mol): TaI5 -70.1; Eu 0.0; Ta 0.0; EuI2 -133.3.
ΔE = 2×(0.0) + 5×(-133.3) − 2×(-70.1) − 5×(0.0) ≈ -526 ± 8 kcal/mol

EuS + Sr -> Eu + SrS
Formation energies (kcal/mol): EuS -114.3; Sr 0.0; Eu 0.0; SrS -114.6.
ΔE = 1×(0.0) + 1×(-114.6) − 1×(-114.3) − 1×(0.0) ≈ 0 ± 2 kcal/mol

HgF2 + KF: no products of lower energy found

6 ReO2 + 5 Tl2O3 -> Tl4O3 + 6 TlReO4
Formation energies (kcal/mol): ReO2 -106.7; Tl2O3 -97.7; Tl4O3 -110.7; TlReO4 -206.2.
ΔE = 1×(-110.7) + 6×(-206.2) − 6×(-106.7) − 5×(-97.7) ≈ -219 ± 15 kcal/mol

* * *

MgS + 2 Li ⟶ Mg + Li2S
Formation energies (kJ/mol): MgS −337; Li 0; Mg 0; Li2S −447.
ΔE = 1×(0) + 1×(−447) − 1×(−337) − 2×(0) = −110 ± 13 kJ/mol

DyCl3 + GdCl3: no products of lower energy found

* * *

2 HgSe + P2Se5 -> Se + 2 HgPSe3   −0.62 ± 0.4 eV
H2O + Tb2O3 -> 2 TbHO2   −0.43 ± 0.3 eV
CrCl3 + AsCl3: no products of lower energy found
Pr2O3 + HfO2: no products of lower energy found
14 TlCl3 + 21 Pd -> 9 PdCl2 + 2 Pd3Tl + 6 Tl2PdCl4   −12.11 ± 0.8 eV
TmN + Dy: no products of lower energy found
3 PtSe2 + 4 Tm -> 3 Pt + 2 Tm2Se3   −17.80 ± 0.5 eV
LiI + Zn: no products of lower energy found
BeI2 + PrI3: no products of lower energy found
15 ZrBr4 + 20 In -> 6 ZrBr3 + 2 ZrIn3 + 7 In2ZrBr6   −9.98 ± 0.8 eV

* * *

2 GeS + 4 CdS → Ge + Cd4GeS6   -4 ± 9 kcal/mol
2 LiBr + Eu → 2 Li + EuBr2   -2 ± 2 kcal/mol
10 LuF3 + 5 KF → K2LuF5 + 3 KLu3F10   -100 ± 7 kcal/mol
US3 + BeS: no products of lower energy found
BeBr2 + HfBr4: no products of lower energy found
3 SbF5 + 3 V → Sb + 2 SbF3 + 3 VF3   -357 ± 10 kcal/mol